Crystal structures (computed, machine-learned potential, ±0.03 eV per atom)

MgTi4O9
Space group P4/n (No. 85), 28 atoms in the conventional cell, origin choice 2
Cell: a = 8.285 Å, c = 4.702 Å
Mg ×2 at 0.2500 0.2500 0.1745; neighbours 8 O at 2.21–2.39 Å
Ti ×8 at 0.3426 0.5354 0.6502; neighbours 5 O at 1.67–2.06 Å
O ×2 at 0.2500 0.7500 0.5000; neighbours 4 Ti at 2.06 Å
O ×8 at 0.9867 0.6829 0.0072; neighbours 1 Ti at 1.67 Å, 1 Mg at 2.21 Å
O ×8 at 0.3540 0.0462 0.4829; neighbours 3 Ti at 1.93–2.02 Å, 1 Mg at 2.39 Å
Volume 161.4 Å³ per formula unit, formation energy -43.51 eV per formula unit
Same arrangement of atoms: CaCr4O9, CaTi4O9, CaV4O9, MgCr4O9

MgTi4O8
Space group P1 (No. 1), 13 atoms in the conventional cell
Cell: a = 5.211 Å, b = 5.287 Å, c = 5.406 Å, α = 74.06 °, β = 71.19 °, γ = 71.05 °
Mg ×1 at 0.5733 0.7942 0.1487; neighbours 7 O at 2.08–2.25 Å
Ti ×1 at 0.3032 0.3367 0.2723; neighbours 7 O at 1.93–2.22 Å
Ti ×1 at 0.0900 0.9401 0.8811; neighbours 7 O at 1.89–2.22 Å
Ti ×1 at 0.6996 0.5809 0.6418; neighbours 7 O at 1.93–2.81 Å, 1 Ti at 2.64 Å
Ti ×1 at 0.8279 0.0502 0.4234; neighbours 7 O at 2.04–2.14 Å, 1 Ti at 2.64 Å
O ×1 at 0.9596 0.6824 0.2759; neighbours 4 Ti at 2.05–2.22 Å, 1 Mg at 2.18 Å
O ×1 at 0.5238 0.4355 0.4397; neighbours 3 Ti at 1.93–2.14 Å, 1 Mg at 2.13 Å
O ×1 at 0.9962 0.2492 0.5901; neighbours 4 Ti at 1.94–2.08 Å
O ×1 at 0.4527 0.9461 0.5320; neighbours 4 Ti at 2.00–2.22 Å, 1 Mg at 2.25 Å
O ×1 at 0.7102 0.1435 0.0771; neighbours 4 Ti at 2.02–2.81 Å, 1 Mg at 2.09 Å
O ×1 at 0.8879 0.7694 0.7720; neighbours 3 Ti at 1.89–2.10 Å, 1 Mg at 2.17 Å
O ×1 at 0.4001 0.6203 0.9610; neighbours 3 Ti at 1.93–1.98 Å, 1 Mg at 2.08 Å
O ×1 at 0.2004 0.1017 0.1239; neighbours 3 Ti at 1.93–2.13 Å, 1 Mg at 2.11 Å
Volume 130.9 Å³ per formula unit, formation energy -40.36 eV per formula unit

MgTi4O8
Space group Cm (No. 8), 26 atoms in the conventional cell
Cell: a = 3.890 Å, b = 12.030 Å, c = 6.180 Å, β = 101.18 °
Mg ×2 at 0.2079 0.5000 0.0721; neighbours 5 O at 2.06–2.29 Å
Ti ×4 at 0.3023 0.3471 0.7001; neighbours 6 O at 1.82–2.13 Å
Ti ×4 at 0.6888 0.3378 0.2935; neighbours 6 O at 1.91–2.13 Å, 2 Ti at 2.87 Å
O ×4 at 0.1993 0.3370 0.3524; neighbours 4 Ti at 1.95–2.13 Å
O ×4 at 0.4272 0.3349 0.9978; neighbours 2 Ti at 1.82–1.91 Å, 1 Mg at 2.24 Å
O ×2 at 0.7637 0.0000 0.7284; neighbours 2 Ti at 1.86 Å, 1 Mg at 2.18 Å
O ×2 at 0.7240 0.5000 0.2331; neighbours 2 Ti at 2.00 Å, 2 Mg at 2.06–2.29 Å
O ×4 at 0.7842 0.3275 0.6387; neighbours 4 Ti at 1.99–2.13 Å
Volume 141.8 Å³ per formula unit, formation energy -39.64 eV per formula unit

MgTiO2
Space group Amm2 (No. 38), 8 atoms in the conventional cell
Cell: a = 2.802 Å, b = 5.524 Å, c = 7.686 Å
Mg ×2 at 0.5000 0.0000 0.5637; neighbours 4 O at 2.07 Å
Ti ×2 at 0.5000 0.0000 0.9524; neighbours 4 O at 1.96 Å, 2 Ti at 2.80 Å
O ×4 at 0.0000 0.2578 0.4919; neighbours 2 Ti at 1.96 Å, 2 Mg at 2.07 Å
Volume 59.5 Å³ per formula unit, formation energy -9.73 eV per formula unit

MgTiO2
Space group P-3m1 (No. 164), 4 atoms in the conventional cell
Cell: a = 2.845 Å, c = 5.384 Å
Mg ×1 at 0.0000 0.0000 0.5000; neighbours 6 O at 2.06 Å
Ti ×1 at 0.0000 0.0000 0.0000; neighbours 6 O at 2.19 Å, 6 Ti at 2.85 Å
O ×2 at 0.6667 0.3333 0.7306; neighbours 3 Mg at 2.06 Å, 3 Ti at 2.19 Å
Volume 37.8 Å³ per formula unit, formation energy -10.74 eV per formula unit

MgTi2O5
Space group Pmmn (No. 59), 16 atoms in the conventional cell, origin choice 2
Cell: a = 3.405 Å, b = 11.757 Å, c = 4.771 Å
Mg ×2 at 0.2500 0.7500 0.3591; neighbours 8 O at 2.18–2.49 Å
Ti ×4 at 0.7500 0.6019 0.9068; neighbours 5 O at 1.71–2.07 Å
O ×2 at 0.2500 0.2500 0.9269; neighbours 2 Ti at 1.91 Å, 2 Mg at 2.18 Å
O ×4 at 0.2500 0.5737 0.0698; neighbours 3 Ti at 1.90–2.07 Å, 1 Mg at 2.49 Å
O ×4 at 0.7500 0.8616 0.5601; neighbours 1 Ti at 1.71 Å, 2 Mg at 2.35 Å
Volume 95.5 Å³ per formula unit, formation energy -24.84 eV per formula unit

MgTi4O8
Space group Pm (No. 6), 13 atoms in the conventional cell
Cell: a = 5.145 Å, b = 2.958 Å, c = 9.251 Å, β = 93.57 °
Mg ×1 at 0.5659 0.0000 0.0744; neighbours 6 O at 1.94–2.27 Å
Ti ×1 at 0.6010 0.0000 0.3824; neighbours 6 O at 1.86–2.14 Å
Ti ×1 at 0.4036 0.5000 0.6408; neighbours 6 O at 1.83–2.21 Å
Ti ×1 at 0.0714 0.5000 0.1508; neighbours 6 O at 1.97–2.08 Å
Ti ×1 at 0.9339 0.0000 0.8507; neighbours 6 O at 1.94–2.15 Å
O ×1 at 0.3051 0.0000 0.5111; neighbours 3 Ti at 1.95–1.99 Å
O ×1 at 0.7181 0.5000 0.4887; neighbours 3 Ti at 1.86–2.21 Å
O ×1 at 0.7731 0.5000 0.9889; neighbours 2 Mg at 2.01 Å, 3 Ti at 2.08–2.15 Å
O ×1 at 0.1963 0.0000 0.0185; neighbours 1 Mg at 1.94 Å, 3 Ti at 1.99–2.05 Å
O ×1 at 0.5980 0.0000 0.7422; neighbours 3 Ti at 1.94–1.99 Å
O ×1 at 0.4294 0.5000 0.2395; neighbours 3 Ti at 1.97–2.14 Å, 2 Mg at 2.27 Å
O ×1 at 0.1174 0.5000 0.7489; neighbours 3 Ti at 1.83–2.02 Å
O ×1 at 0.8743 0.0000 0.2395; neighbours 3 Ti at 1.99 Å, 1 Mg at 2.13 Å
Volume 140.5 Å³ per formula unit, formation energy -40.74 eV per formula unit

MgTi2O4
Space group P-1 (No. 2), 7 atoms in the conventional cell
Cell: a = 2.951 Å, b = 5.033 Å, c = 5.035 Å, α = 93.87 °, β = 90.76 °, γ = 90.71 °
Mg ×1 at 0.0000 0.5000 0.5000; neighbours 6 O at 1.96–2.09 Å
Ti ×1 at 0.5000 0.5000 0.0000; neighbours 6 O at 1.97–2.21 Å
Ti ×1 at 0.0000 0.0000 0.5000; neighbours 6 O at 2.06–2.12 Å
O ×2 at 0.4986 0.2461 0.3425; neighbours 2 Mg at 2.06–2.09 Å, 3 Ti at 2.11–2.21 Å
O ×2 at 0.0155 0.2860 0.8118; neighbours 1 Mg at 1.96 Å, 3 Ti at 1.97–2.08 Å
Volume 74.6 Å³ per formula unit, formation energy -20.22 eV per formula unit


Crystal structures (±0.03 eV/atom)

### MgTiO3
Space group I4mm (No. 107), 10 atoms in the conventional cell
Cell: a = 3.732 Å, c = 10.098 Å
Mg ×2 at 0.5000 0.5000 0.6214; neighbours 5 O at 1.92–2.02 Å
Ti ×2 at 0.0000 0.0000 0.4789; neighbours 5 O at 1.68–1.98 Å
O ×4 at 0.5000 0.0000 0.5437; neighbours 2 Ti at 1.98 Å, 2 Mg at 2.02 Å
O ×2 at 0.0000 0.0000 0.3120; neighbours 1 Ti at 1.68 Å, 1 Mg at 1.92 Å
Volume 70.3 Å³ per formula unit, formation energy -3.169 eV/atom

---

### MgTiO2
Space group R-3m (No. 166), 12 atoms in the conventional cell
Cell: a = 2.883 Å, c = 15.613 Å
Mg ×3 at 0.6667 0.3333 0.8333; neighbours 6 O at 2.05 Å
Ti ×3 at 0.0000 0.0000 0.0000; neighbours 6 O at 2.18 Å, 6 Ti at 2.88 Å
O ×6 at 0.3333 0.6667 0.9097; neighbours 3 Mg at 2.05 Å, 3 Ti at 2.18 Å
Volume 37.5 Å³ per formula unit, formation energy -2.786 eV/atom

---

### MgTi8O16
Space group P1 (No. 1), 25 atoms in the conventional cell
Cell: a = 5.121 Å, b = 5.557 Å, c = 9.281 Å, α = 87.95 °, β = 89.22 °, γ = 89.09 °
Mg ×1 at 0.4600 0.3663 0.6028; neighbours 6 O at 1.92–2.51 Å
Ti ×1 at 0.9100 0.6287 0.6260; neighbours 6 O at 1.96–2.16 Å, 2 Ti at 2.67–2.85 Å
Ti ×1 at 0.3577 0.4102 0.8938; neighbours 6 O at 1.82–2.17 Å, 1 Ti at 2.87 Å
Ti ×1 at 0.6191 0.0753 0.3600; neighbours 6 O at 1.84–2.19 Å
Ti ×1 at 0.1123 0.9076 0.1278; neighbours 6 O at 1.85–2.06 Å
Ti ×1 at 0.0886 0.3955 0.3738; neighbours 6 O at 1.89–2.11 Å, 1 Ti at 2.85 Å
Ti ×1 at 0.6179 0.5888 0.1387; neighbours 6 O at 1.83–2.14 Å, 1 Ti at 2.87 Å
Ti ×1 at 0.3560 0.8701 0.6323; neighbours 6 O at 1.93–2.17 Å, 1 Ti at 2.67 Å
Ti ×1 at 0.8569 0.1045 0.8665; neighbours 6 O at 1.86–2.11 Å
O ×1 at 0.5386 0.6154 0.7384; neighbours 3 Ti at 1.93–2.16 Å, 1 Mg at 1.95 Å
O ×1 at 0.0612 0.3891 0.7629; neighbours 3 Ti at 1.96–2.11 Å, 1 Mg at 2.51 Å
O ×1 at 0.9482 0.1124 0.2664; neighbours 3 Ti at 1.90–2.04 Å
O ×1 at 0.4476 0.8785 0.2325; neighbours 3 Ti at 1.88–2.04 Å
O ×1 at 0.4511 0.3772 0.2630; neighbours 3 Ti at 1.83–2.11 Å
O ×1 at 0.9443 0.6181 0.2351; neighbours 3 Ti at 1.90–2.06 Å
O ×1 at 0.0351 0.9034 0.7418; neighbours 3 Ti at 1.86–2.02 Å
O ×1 at 0.5388 0.1322 0.7651; neighbours 3 Ti at 1.89–2.17 Å, 1 Mg at 2.00 Å
O ×1 at 0.1792 0.1539 0.9945; neighbours 3 Ti at 1.85–2.07 Å
O ×1 at 0.7055 0.8596 0.5069; neighbours 3 Ti at 1.84–2.12 Å
O ×1 at 0.3019 0.6538 0.0171; neighbours 3 Ti at 1.82–2.01 Å
O ×1 at 0.7851 0.3557 0.4896; neighbours 3 Ti at 1.89–2.19 Å, 1 Mg at 1.96 Å
O ×1 at 0.8078 0.8668 0.0131; neighbours 3 Ti at 1.88–2.14 Å
O ×1 at 0.2991 0.1321 0.4863; neighbours 1 Mg at 1.92 Å, 3 Ti at 1.97–2.07 Å
O ×1 at 0.6817 0.3652 0.9905; neighbours 3 Ti at 1.91–2.07 Å
O ×1 at 0.2341 0.6205 0.5036; neighbours 3 Ti at 1.93–2.00 Å, 1 Mg at 2.02 Å
Volume 263.9 Å³ per formula unit, formation energy -3.198 eV/atom